# Relaxed crystal structures (calculated, from a machine-learned potential, ±0.03 eV/atom)

RbMg14TiO16
Space group Pmm2 (No. 25), 32 atoms in the conventional cell
Cell: a = 4.135 Å, b = 8.231 Å, c = 10.038 Å
Rb ×1; neighbours 10 O at 2.46–3.70 Å
Mg ×1; neighbours 5 O at 1.97–2.09 Å
Mg ×1; neighbours 6 O at 1.96–2.13 Å
Mg ×2; neighbours 5 O at 1.98–2.16 Å
Mg ×2; neighbours 6 O at 2.04–2.25 Å
Mg ×1; neighbours 6 O at 2.01–2.48 Å
Mg ×1; neighbours 6 O at 1.98–2.17 Å
Mg ×1; neighbours 5 O at 2.08–2.19 Å
Mg ×1; neighbours 5 O at 1.99–2.07 Å
Mg ×2; neighbours 6 O at 2.04–2.28 Å
Mg ×2; neighbours 5 O at 2.05–2.18 Å
Ti ×1; neighbours 6 O at 1.90–2.78 Å
O ×1; neighbours 5 Mg at 1.97–2.09 Å, 1 Ti at 2.78 Å
O ×1; neighbours 5 Mg at 1.96–2.08 Å, 1 Rb at 3.51 Å
O ×1; neighbours 4 Mg at 2.12–2.18 Å, 1 Ti at 2.30 Å
O ×1; neighbours 5 Mg at 2.03–2.07 Å, 1 Rb at 2.55 Å
O ×2; neighbours 6 Mg at 2.01–2.14 Å
O ×2; neighbours 5 Mg at 2.05–2.25 Å, 2 Rb at 3.70 Å
O ×1; neighbours 2 Ti at 2.10 Å, 3 Mg at 2.16–2.25 Å
O ×1; neighbours 3 Mg at 1.98 Å, 2 Rb at 2.46 Å
O ×1; neighbours 6 Mg at 2.04–2.48 Å
O ×1; neighbours 6 Mg at 1.99–2.17 Å
O ×2; neighbours 1 Ti at 1.90 Å, 3 Mg at 2.10–2.13 Å, 1 Rb at 2.58 Å
O ×2; neighbours 6 Mg at 2.00–2.28 Å
Volume 341.7 Å³ per formula unit, formation energy -2.873 eV/atom

RbMg6TiO8
Space group Pm (No. 6), 16 atoms in the conventional cell
Cell: a = 6.596 Å, b = 4.077 Å, c = 7.476 Å, β = 92.45 °
Rb ×1; neighbours 6 O at 2.61–3.75 Å
Mg ×1; neighbours 5 O at 2.03–2.06 Å
Mg ×1; neighbours 5 O at 1.96–2.11 Å
Mg ×1; neighbours 5 O at 2.04–2.17 Å
Mg ×1; neighbours 5 O at 2.04–2.13 Å
Mg ×1; neighbours 5 O at 2.03–2.10 Å
Mg ×1; neighbours 5 O at 1.96–2.13 Å
Ti ×1; neighbours 5 O at 1.80–2.11 Å
O ×1; neighbours 4 Mg at 2.04–2.08 Å, 1 Ti at 2.08 Å
O ×1; neighbours 4 Mg at 2.04–2.13 Å, 1 Ti at 2.08 Å
O ×1; neighbours 4 Mg at 1.96–2.04 Å, 1 Rb at 2.73 Å
O ×1; neighbours 4 Mg at 1.96–2.04 Å, 1 Rb at 2.75 Å
O ×1; neighbours 1 Ti at 1.80 Å, 2 Mg at 2.13–2.17 Å, 2 Rb at 2.61 Å
O ×1; neighbours 5 Mg at 2.03–2.08 Å
O ×1; neighbours 2 Mg at 2.09–2.13 Å, 2 Ti at 2.11 Å, 1 Rb at 2.70 Å
O ×1; neighbours 5 Mg at 2.04–2.11 Å, 1 Rb at 3.75 Å
Volume 200.9 Å³ per formula unit, formation energy -2.794 eV/atom

---

# Relaxed crystal structure (±0.03 eV per atom)

Rb4MgV4O10
Space group P1 (No. 1), 19 atoms in the conventional cell
Cell: a = 5.672 Å, b = 5.993 Å, c = 9.611 Å, α = 107.08 °, β = 107.16 °, γ = 90.88 °
Rb ×1 at 0.6000 0.0951 0.2146; neighbours 9 O at 2.85–3.22 Å
Rb ×1 at 0.3841 0.9053 0.7838; neighbours 9 O at 2.86–3.14 Å
Rb ×1 at 0.1460 0.5950 0.3211; neighbours 11 O at 2.74–3.63 Å
Rb ×1 at 0.8393 0.4084 0.6796; neighbours 11 O at 2.71–3.62 Å
Mg ×1 at 0.9924 0.4998 0.0000; neighbours 4 O at 1.93–1.97 Å
V ×1 at 0.9927 0.9999 0.0008; neighbours 6 O at 2.16–2.26 Å
V ×1 at 0.4921 0.4998 0.9993; neighbours 4 O at 1.89–2.00 Å
V ×1 at 0.2197 0.1541 0.4497; neighbours 4 O at 1.67–1.85 Å
V ×1 at 0.7646 0.8527 0.5486; neighbours 4 O at 1.67–1.78 Å
O ×1 at 0.2519 0.2842 0.0049; neighbours 2 V at 1.89–2.22 Å, 1 Mg at 1.97 Å, 4 Rb at 2.88–3.59 Å
O ×1 at 0.2334 0.7237 0.9925; neighbours 1 Mg at 1.93 Å, 2 V at 2.00–2.16 Å, 4 Rb at 2.86–3.63 Å
O ×1 at 0.7507 0.2755 0.0063; neighbours 1 Mg at 1.93 Å, 2 V at 2.00–2.16 Å, 4 Rb at 2.86–3.62 Å
O ×1 at 0.7327 0.7154 0.9945; neighbours 2 V at 1.89–2.21 Å, 1 Mg at 1.97 Å, 4 Rb at 2.89–3.59 Å
O ×1 at 0.1204 0.1050 0.2537; neighbours 2 V at 1.73–2.21 Å, 4 Rb at 2.81–3.30 Å
O ×1 at 0.8622 0.8916 0.7419; neighbours 2 V at 1.72–2.26 Å, 4 Rb at 2.77–3.32 Å
O ×1 at 0.7068 0.5738 0.4364; neighbours 1 V at 1.67 Å, 4 Rb at 2.71–3.06 Å
O ×1 at 0.2794 0.4302 0.5681; neighbours 1 V at 1.67 Å, 4 Rb at 2.74–3.06 Å
O ×1 at 0.9937 0.9953 0.5022; neighbours 2 V at 1.77–1.85 Å, 4 Rb at 2.83–3.22 Å
O ×1 at 0.4936 0.9954 0.5020; neighbours 2 V at 1.78–1.85 Å, 4 Rb at 2.84–3.21 Å
Volume 296.5 Å³ per formula unit, formation energy -42.17 eV per formula unit